Crystal structures (calculated, ±0.05 eV/atom)

KInSnSe4
Space group P2_1/c (No. 14), 56 atoms in the conventional cell
Cell: a = 7.805 Å, b = 12.264 Å, c = 18.453 Å, β = 98.10 °
K ×4 at 0.7489 0.0728 0.1833
K ×4 at 0.2305 0.6028 0.9548
In ×4 at 0.9658 0.7582 0.6562
In ×4 at 0.5420 0.2421 0.3588
Sn ×4 at 0.3053 0.3385 0.5146
Sn ×4 at 0.2551 0.2914 0.1751
Se ×4 at 0.9637 0.1712 0.7125
Se ×4 at 0.3029 0.4082 0.6442
Se ×4 at 0.7513 0.8619 0.4561
Se ×4 at 0.3946 0.8550 0.0194
Se ×4 at 0.5097 0.1211 0.7508
Se ×4 at 0.7947 0.3909 0.8630
Se ×4 at 0.9395 0.9128 0.0737
Se ×4 at 0.2874 0.3885 0.8455
Volume 218.6 Å³ per formula unit, formation energy -0.804 eV/atom

---

RbH3O2
Space group Cmc2_1 (No. 36), 24 atoms in the conventional cell
Cell: a = 4.182 Å, b = 11.006 Å, c = 5.941 Å
Rb ×4 at 0.0000 0.3492 0.2673
H ×4 at 0.5000 0.4892 0.0202
H ×8 at 0.6908 0.1114 0.2981
O ×4 at 0.0000 0.3372 0.7584
O ×4 at 0.5000 0.4687 0.8619
Volume 68.4 Å³ per formula unit, formation energy -1.360 eV/atom

---

LaV2Al20
Space group Fd-3m (No. 227), 184 atoms in the conventional cell, origin choice 2
Cell: a = 14.521 Å
La ×8 at 0.8750 0.8750 0.8750
Al ×48 at 0.8750 0.8750 0.2372
Al ×96 at 0.6737 0.3086 0.3086
Al ×16 at 0.0000 0.2500 0.2500
V ×16 at 0.5000 0.2500 0.2500
Volume 382.8 Å³ per formula unit, formation energy -0.223 eV/atom

---

Ba4Cu2Sc2O9
Space group Fmmm (No. 69), 68 atoms in the conventional cell
Cell: a = 8.202 Å, b = 8.321 Å, c = 15.835 Å
Ba ×16 at 0.7533 0.0000 0.1332
Sc ×8 at 0.5000 0.2500 0.2500
Cu ×8 at 0.5000 0.2270 0.5000
O ×16 at 0.0000 0.2722 0.1118
O ×8 at 0.0000 0.0000 0.2430
O ×8 at 0.2500 0.7500 0.2500
O ×4 at 0.5000 0.0000 0.5000
Volume 270.2 Å³ per formula unit, formation energy -2.789 eV/atom

---

Nb2Se3
Space group Pm (No. 6), 10 atoms in the conventional cell
Cell: a = 7.138 Å, b = 3.343 Å, c = 8.996 Å, β = 106.58 °
Nb ×1 at 0.4195 0.0000 0.4032
Nb ×1 at 0.7265 0.5000 0.2622
Nb ×1 at 0.0587 0.0000 0.0492
Nb ×1 at 0.3883 0.5000 0.8909
Se ×1 at 0.0298 0.5000 0.8038
Se ×1 at 0.4486 0.0000 0.1262
Se ×1 at 0.7960 0.0000 0.4873
Se ×1 at 0.4006 0.0000 0.6797
Se ×1 at 0.7715 0.5000 0.9891
Se ×1 at 0.1272 0.5000 0.3083
Volume 102.9 Å³ per formula unit, formation energy -0.760 eV/atom

---

MnSbO4
Space group Pmn2_1 (No. 31), 24 atoms in the conventional cell
Cell: a = 3.866 Å, b = 7.807 Å, c = 9.638 Å
Mn ×2 at 0.0000 0.3761 0.9914
Mn ×2 at 0.5000 0.1250 0.5063
Sb ×2 at 0.0000 0.1245 0.7518
Sb ×2 at 0.5000 0.3745 0.2492
O ×2 at 0.0000 0.1184 0.5482
O ×2 at 0.5000 0.3696 0.0483
O ×2 at 0.0000 0.1368 0.9516
O ×2 at 0.5000 0.3862 0.4517
O ×2 at 0.5000 0.1190 0.7061
O ×2 at 0.0000 0.3678 0.2184
O ×2 at 0.0000 0.3734 0.7759
O ×2 at 0.0000 0.8770 0.8011
Volume 72.7 Å³ per formula unit, formation energy -1.724 eV/atom

---

Li3Hg
Space group P6_3/mmc (No. 194), 8 atoms in the conventional cell
Cell: a = 5.790 Å, c = 4.745 Å
Li ×6 at 0.3442 0.1721 0.7500
Hg ×2 at 0.6667 0.3333 0.2500
Volume 68.9 Å³ per formula unit, formation energy -0.274 eV/atom

---

K2SnTe5
Space group I4/mcm (No. 140), 32 atoms in the conventional cell
Cell: a = 8.373 Å, c = 15.292 Å
K ×4 at 0.0000 0.0000 0.0000
K ×4 at 0.5000 0.5000 0.7500
Sn ×4 at 0.0000 0.5000 0.7500
Te ×16 at 0.3168 0.1832 0.8630
Te ×4 at 0.0000 0.5000 0.0000
Volume 268.0 Å³ per formula unit, formation energy -0.622 eV/atom